Ba2CeWO6 polymorphs (computed, ±6 kJ/mol)

A) Pn-3, 155.4 Å³ per formula unit, energy above the lowest 0.0 kJ/mol; a = 8.535 Å; origin choice 2
   Ba (0.250, 0.250, 0.250): 12 O at 3.02 Å
   Ba (0.750, 0.750, 0.250): 12 O at 2.85–3.20 Å
   Ce (0.500, 0.500, 0.500): 6 O at 2.31 Å
   W (0.000, 0.000, 0.000): 6 O at 1.97 Å
   O (0.986, 0.015, 0.230): 1 W at 1.97 Å, 1 Ce at 2.31 Å, 4 Ba at 2.85–3.20 Å

B) Fm-3m, 155.6 Å³ per formula unit, energy above the lowest 1.5 kJ/mol; a = 8.538 Å
   Ba (0.750, 0.250, 0.750): 12 O at 3.02 Å
   Ce (0.500, 0.500, 0.000): 6 O at 2.31 Å
   W (0.500, 0.000, 0.000): 6 O at 1.96 Å
   O (0.270, 0.500, 0.500): 1 W at 1.96 Å, 1 Ce at 2.31 Å, 4 Ba at 3.02 Å


Ba2Co3O7 polymorphs (±7 meV/atom)

a) Amm2, 164.4 Å³ per formula unit, energy above the lowest 0 meV/atom; a = 3.479 Å, b = 22.934 Å, c = 4.120 Å
   Ba (0.000, 0.112, 0.471): 9 O at 2.60–2.87 Å
   Co (0.500, 0.210, 0.972): 5 O at 1.86–2.07 Å
   Co (0.500, 0.500, 0.564): 4 O at 1.74–1.91 Å
   O (0.000, 0.500, 0.754): 2 Co at 1.91 Å, 2 Ba at 2.73 Å
   O (0.500, 0.208, 0.473): 3 Co at 1.88–2.07 Å, 2 Ba at 2.79 Å
   O (0.000, 0.182, 0.974): 2 Co at 1.86 Å, 2 Ba at 2.60–2.61 Å
   O (0.500, 0.074, 0.962): 1 Co at 1.74 Å, 4 Ba at 2.81–2.87 Å
b) Pmmm, 162.4 Å³ per formula unit, energy above the lowest 141 meV/atom; a = 3.659 Å, b = 3.696 Å, c = 12.010 Å
   Ba (0.500, 0.500, 0.800): 10 O at 2.68–3.02 Å
   Co (0.000, 0.000, 0.612): 4 O at 1.84–1.86 Å
   Co (0.000, 0.000, 0.000): 4 O at 1.77–1.85 Å
   O (0.000, 0.500, 0.000): 2 Co at 1.85 Å, 4 Ba at 3.02 Å
   O (0.500, 0.000, 0.629): 2 Co at 1.84 Å, 2 Ba at 2.76 Å
   O (0.000, 0.500, 0.627): 2 Co at 1.86 Å, 2 Ba at 2.76 Å
   O (0.000, 0.000, 0.853): 1 Co at 1.77 Å, 4 Ba at 2.68 Å